# Relaxed crystal structure (computed, machine-learned potential, ±1.2 kcal/mol per atom)

### H3GeCl
Space group Cmc2_1 (No. 36), 20 atoms in the conventional cell
Cell: a = 7.068 Å, b = 5.484 Å, c = 8.207 Å
Ge ×4 at 0.5000 0.4360 0.0488
H ×8 at 0.3206 0.6190 0.4555
H ×4 at 0.5000 0.3207 0.6354
Cl ×4 at 0.5000 0.1672 0.2475
Volume 79.5 Å³ per formula unit, formation energy -26 kcal/mol